ZnRF5 (C2/c), R = Ti, V, Mn and Co (computed, ±0.03 eV/atom)

{"compound": "ZnTiF5", "a (Å)": "8.513", "b (Å)": "6.234", "c (Å)": "7.450", "β (°)": "116.2", "volume per formula unit (Å³)": "88.7", "energy of formation (eV/atom)": "-3.161"}
{"compound": "ZnVF5", "a (Å)": "8.482", "b (Å)": "6.106", "c (Å)": "7.450", "β (°)": "116.6", "volume per formula unit (Å³)": "86.3", "energy of formation (eV/atom)": "-2.918"}
{"compound": "ZnMnF5", "a (Å)": "8.585", "b (Å)": "5.938", "c (Å)": "7.779", "β (°)": "118.6", "volume per formula unit (Å³)": "87.0", "energy of formation (eV/atom)": "-2.667"}
{"compound": "ZnCoF5", "a (Å)": "8.406", "b (Å)": "6.076", "c (Å)": "7.339", "β (°)": "116.4", "volume per formula unit (Å³)": "84.0", "energy of formation (eV/atom)": "-2.273"}

* * *

ZnMSi2O6 (Pbca), M = Ti, V, Mn, Fe and Co (±3 kJ/mol per atom)

| compound | a (Å) | b (Å) | c (Å) | volume per formula unit (Å³) | M–O distance (Å) | energy of formation (kJ/mol) |
| --- | --- | --- | --- | --- | --- | --- |
| ZnTiSi2O6 | 5.203 | 18.430 | 8.954 | 107.3 | 2.13 | -2633 |
| ZnVSi2O6 | 5.169 | 18.438 | 8.824 | 105.1 | 2.09 | -2593 |
| ZnMnSi2O6 | 5.230 | 18.435 | 8.929 | 107.6 | 2.07 | -2618 |
| ZnFeSi2O6 | 5.196 | 18.276 | 8.957 | 106.3 | 1.98 | -2481 |
| ZnCoSi2O6 | 5.174 | 18.208 | 8.892 | 104.7 | 1.98 | -2441 |

* * *

ZnTSi4O10 (P4/ncc), T = Cr, Mn, Fe, Co and Cu (±0.03 eV per atom)

{"compound": "ZnCrSi4O10", "a (Å)": "7.204", "c (Å)": "14.710", "T–O distance (Å)": "2.04", "formation energy from the elements (eV per formula unit)": "-45.02"}
{"compound": "ZnMnSi4O10", "a (Å)": "7.263", "c (Å)": "14.705", "T–O distance (Å)": "2.12", "formation energy from the elements (eV per formula unit)": "-45.31"}
{"compound": "ZnFeSi4O10", "a (Å)": "7.197", "c (Å)": "14.735", "T–O distance (Å)": "2.04", "formation energy from the elements (eV per formula unit)": "-44.01"}
{"compound": "ZnCoSi4O10", "a (Å)": "7.188", "c (Å)": "14.695", "T–O distance (Å)": "2.03", "formation energy from the elements (eV per formula unit)": "-43.36"}
{"compound": "ZnCuSi4O10", "a (Å)": "7.133", "c (Å)": "14.670", "T–O distance (Å)": "1.96", "formation energy from the elements (eV per formula unit)": "-42.70"}

* * *

ZnTAs2 (R3m), T = Si, Ge and Sn (±1.2 kcal/mol per atom)

| compound | a (Å) | c (Å) | volume per formula unit (Å³) | T–As distance (Å) | formation energy from the elements (kcal/mol) |
| --- | --- | --- | --- | --- | --- |
| ZnSiAs2 | 3.946 | 19.223 | 86.4 | 2.27 | −13 |
| ZnGeAs2 | 4.006 | 19.459 | 90.1 | 2.36 | −13 |
| ZnSnAs2 | 4.132 | 20.212 | 99.6 | 2.55 | −20 |